# Relaxed crystal structures (computed, from a machine-learned potential, ±0.03 eV per atom)

K4Li5Mn2O8
Space group P1 (No. 1), 38 atoms in the conventional cell
Cell: a = 5.472 Å, b = 8.714 Å, c = 10.588 Å, α = 89.76 °, β = 81.83 °, γ = 89.65 °
K ×1 at 0.0702 0.9921 0.1408; neighbours 8 O at 2.68–3.48 Å
K ×1 at 0.1719 0.2372 0.6510; neighbours 8 O at 2.61–3.29 Å
K ×1 at 0.3265 0.5202 0.3620; neighbours 8 O at 2.56–3.33 Å
K ×1 at 0.4272 0.7705 0.8627; neighbours 8 O at 2.66–3.37 Å
K ×1 at 0.6110 0.2337 0.1689; neighbours 8 O at 2.59–3.24 Å
K ×1 at 0.7297 0.5384 0.6422; neighbours 7 O at 2.58–3.18 Å
K ×1 at 0.8439 0.7763 0.3688; neighbours 7 O at 2.69–3.31 Å
K ×1 at 0.9419 0.9381 0.8120; neighbours 7 O at 2.47–3.50 Å
Li ×1 at 0.0806 0.2653 0.3111; neighbours 4 O at 1.91–2.05 Å
Li ×1 at 0.1498 0.5430 0.7926; neighbours 3 O at 1.87–1.92 Å
Li ×1 at 0.2969 0.5055 0.0725; neighbours 4 O at 1.92–2.14 Å
Li ×1 at 0.2241 0.0307 0.4208; neighbours 4 O at 1.87–2.04 Å
Li ×1 at 0.4129 0.7612 0.1850; neighbours 4 O at 1.99–2.33 Å
Li ×1 at 0.5725 0.2328 0.8039; neighbours 4 O at 1.97–2.09 Å
Li ×1 at 0.5893 0.0606 0.9731; neighbours 3 O at 1.84–1.92 Å
Li ×1 at 0.6804 0.4410 0.9408; neighbours 4 O at 1.94–2.04 Å
Li ×1 at 0.7922 0.9983 0.5647; neighbours 4 O at 1.89–2.07 Å
Li ×1 at 0.8962 0.4817 0.2044; neighbours 4 O at 1.92–2.09 Å
Mn ×1 at 0.1416 0.2657 0.9559; neighbours 4 O at 1.87–1.93 Å
Mn ×1 at 0.8336 0.6877 0.0431; neighbours 4 O at 1.84–1.96 Å
Mn ×1 at 0.6734 0.2402 0.4537; neighbours 4 O at 1.79 Å
Mn ×1 at 0.3224 0.7955 0.5502; neighbours 4 O at 1.74–1.85 Å
O ×1 at 0.0935 0.6806 0.1453; neighbours 1 Mn at 1.91 Å, 3 Li at 1.98–2.09 Å, 4 K at 2.69–3.37 Å
O ×1 at 0.1165 0.3185 0.1342; neighbours 3 Li at 1.91–1.97 Å, 1 Mn at 1.93 Å, 4 K at 2.84–3.33 Å
O ×1 at 0.1235 0.9516 0.5846; neighbours 1 Mn at 1.74 Å, 2 Li at 1.87–1.90 Å, 3 K at 2.47–3.31 Å
O ×1 at 0.2398 0.6110 0.6209; neighbours 1 Mn at 1.80 Å, 1 Li at 1.91 Å, 5 K at 2.79–3.29 Å
O ×1 at 0.3474 0.8211 0.3757; neighbours 1 Mn at 1.85 Å, 2 Li at 1.98–2.07 Å, 4 K at 2.63–3.42 Å
O ×1 at 0.3166 0.0922 0.8898; neighbours 2 Li at 1.86–1.98 Å, 1 Mn at 1.87 Å, 4 K at 2.69–3.02 Å
O ×1 at 0.3780 0.2318 0.3994; neighbours 1 Mn at 1.79 Å, 2 Li at 1.95–2.01 Å, 3 K at 2.56–2.74 Å
O ×1 at 0.3631 0.4199 0.8817; neighbours 1 Mn at 1.91 Å, 4 Li at 1.92–2.14 Å, 3 K at 3.08–3.22 Å
O ×1 at 0.6209 0.5354 0.1188; neighbours 1 Mn at 1.87 Å, 4 Li at 1.92–2.33 Å, 2 K at 2.68–2.84 Å
O ×1 at 0.6027 0.8202 0.6090; neighbours 1 Mn at 1.75 Å, 1 Li at 1.89 Å, 4 K at 2.58–3.21 Å
O ×1 at 0.6614 0.8858 0.0599; neighbours 2 Li at 1.84–2.07 Å, 1 Mn at 1.96 Å, 5 K at 2.68–3.35 Å
O ×1 at 0.6901 0.2073 0.6195; neighbours 1 Mn at 1.79 Å, 2 Li at 1.97 Å, 4 K at 2.72–3.50 Å
O ×1 at 0.8027 0.4136 0.3803; neighbours 1 Mn at 1.80 Å, 2 Li at 1.95–2.05 Å, 5 K at 2.79–3.17 Å
O ×1 at 0.8813 0.0936 0.3847; neighbours 1 Mn at 1.79 Å, 3 Li at 1.95–2.07 Å, 3 K at 2.78–3.13 Å
O ×1 at 0.8571 0.6313 0.8748; neighbours 1 Mn at 1.84 Å, 2 Li at 1.87–2.00 Å, 4 K at 2.66–3.34 Å
O ×1 at 0.8184 0.2233 0.9231; neighbours 1 Mn at 1.89 Å, 3 Li at 1.92–2.04 Å, 4 K at 2.69–3.48 Å
Volume 249.8 Å³ per formula unit, formation energy -35.29 eV per formula unit

KLiNd2Mo4O16
Space group C2/c (No. 15), 96 atoms in the conventional cell
Cell: a = 5.272 Å, b = 12.770 Å, c = 19.348 Å, β = 92.63 °
K ×4 at 0.5000 0.4666 0.2500; neighbours 10 O at 2.70–3.12 Å
Li ×4 at 0.0000 0.3133 0.7500; neighbours 4 O at 2.01–2.05 Å
Nd ×8 at 0.4994 0.3531 0.0338; neighbours 8 O at 2.36–2.51 Å
Mo ×8 at 0.4881 0.0616 0.4060; neighbours 5 O at 1.73–2.58 Å
Mo ×8 at 0.9938 0.2550 0.3488; neighbours 4 O at 1.73–1.84 Å
O ×8 at 0.8845 0.4089 0.6723; neighbours 1 Mo at 1.73 Å, 1 Li at 2.01 Å, 1 K at 3.03 Å
O ×8 at 0.8331 0.2382 0.4306; neighbours 1 Mo at 1.84 Å, 2 Nd at 2.41–2.44 Å
O ×8 at 0.2773 0.0440 0.8955; neighbours 1 Mo at 1.75 Å, 1 Nd at 2.43 Å, 1 K at 3.12 Å
O ×8 at 0.2313 0.2928 0.2148; neighbours 1 Mo at 1.74 Å, 1 Li at 2.05 Å, 1 K at 2.70 Å
O ×8 at 0.7554 0.0186 0.4612; neighbours 1 Mo at 1.81 Å, 2 Nd at 2.48 Å
O ×8 at 0.3469 0.1677 0.4549; neighbours 1 Mo at 1.83 Å, 2 Nd at 2.45–2.51 Å
O ×8 at 0.8660 0.1385 0.1753; neighbours 2 Mo at 1.73–2.58 Å, 1 K at 2.70 Å
O ×8 at 0.7574 0.3480 0.1365; neighbours 1 Mo at 1.78 Å, 1 Nd at 2.36 Å, 1 K at 3.04 Å
Volume 325.3 Å³ per formula unit, formation energy -61.10 eV per formula unit

KLiMoO4
Space group P2_1/c (No. 14), 84 atoms in the conventional cell
Cell: a = 9.311 Å, b = 8.910 Å, c = 18.755 Å, β = 119.48 °
K ×4 at 0.6783 0.9641 0.4122; neighbours 6 O at 2.65–2.84 Å
K ×4 at 0.0087 0.5151 0.2477; neighbours 11 O at 2.85–3.52 Å
K ×4 at 0.6553 0.5404 0.4271; neighbours 6 O at 2.66–2.86 Å
Li ×4 at 0.0265 0.1630 0.0901; neighbours 4 O at 1.93 Å
Li ×4 at 0.6771 0.6665 0.0782; neighbours 4 O at 1.93 Å
Li ×4 at 0.3412 0.6642 0.2594; neighbours 4 O at 1.93–1.95 Å
Mo ×4 at 0.3007 0.7877 0.4154; neighbours 4 O at 1.76 Å
Mo ×4 at 0.0230 0.7829 0.0947; neighbours 4 O at 1.76 Å
Mo ×4 at 0.3373 0.2722 0.2640; neighbours 4 O at 1.76 Å
O ×4 at 0.2287 0.7635 0.3100; neighbours 1 Mo at 1.76 Å, 1 Li at 1.94 Å, 2 K at 2.85–2.95 Å
O ×4 at 0.5182 0.7664 0.4698; neighbours 1 Mo at 1.77 Å, 1 Li at 1.93 Å, 2 K at 2.71–2.84 Å
O ×4 at 0.1774 0.6455 0.1455; neighbours 1 Mo at 1.77 Å, 1 Li at 1.93 Å, 2 K at 2.65–3.23 Å
O ×4 at 0.9153 0.7487 0.4875; neighbours 1 Mo at 1.77 Å, 1 Li at 1.94 Å, 2 K at 2.74–2.81 Å
O ×4 at 0.2085 0.6538 0.4497; neighbours 1 Mo at 1.77 Å, 1 Li at 1.93 Å, 2 K at 2.66–3.52 Å
O ×4 at 0.5585 0.7412 0.2922; neighbours 1 Mo at 1.77 Å, 1 Li at 1.93 Å, 2 K at 2.79–2.86 Å
O ×4 at 0.1236 0.2491 0.1984; neighbours 1 Mo at 1.76 Å, 1 Li at 1.93 Å, 2 K at 2.85–2.93 Å
O ×4 at 0.5889 0.6483 0.1518; neighbours 1 Mo at 1.77 Å, 1 Li at 1.93 Å, 1 K at 2.72 Å
O ×4 at 0.1154 0.9614 0.1141; neighbours 1 Mo at 1.76 Å, 1 Li at 1.94 Å, 2 K at 2.70–3.35 Å
O ×4 at 0.3694 0.4589 0.3000; neighbours 1 Mo at 1.77 Å, 1 Li at 1.95 Å, 2 K at 2.66–3.04 Å
O ×4 at 0.8814 0.7790 0.1316; neighbours 1 Mo at 1.76 Å, 1 Li at 1.94 Å, 2 K at 2.88–3.02 Å
O ×4 at 0.7539 0.4692 0.0688; neighbours 1 Mo at 1.76 Å, 1 Li at 1.94 Å, 2 K at 2.73–3.04 Å
Volume 112.9 Å³ per formula unit, formation energy -15.79 eV per formula unit

KLiMoO5
Space group Pbca (No. 61), 64 atoms in the conventional cell
Cell: a = 7.123 Å, b = 12.435 Å, c = 10.767 Å
K ×8 at 0.6646 0.8708 0.3088; neighbours 9 O at 2.69–3.54 Å
Li ×8 at 0.4761 0.6706 0.0846; neighbours 4 O at 1.88–2.05 Å
Mo ×8 at 0.9179 0.6203 0.1197; neighbours 4 O at 1.74–1.79 Å
O ×8 at 0.6943 0.5838 0.0619; neighbours 1 Mo at 1.77 Å, 1 Li at 1.91 Å, 1 K at 2.79 Å
O ×8 at 0.5442 0.5051 0.3409; neighbours 1 Mo at 1.74 Å, 2 K at 2.69–2.76 Å
O ×8 at 0.5392 0.7015 0.4915; neighbours 1 Mo at 1.79 Å, 1 Li at 1.93 Å, 2 K at 3.02–3.54 Å
O ×8 at 0.8083 0.8803 0.0590; neighbours 1 Li at 2.05 Å, 2 K at 2.88–2.91 Å
O ×8 at 0.8886 0.7014 0.2543; neighbours 1 Mo at 1.78 Å, 1 Li at 1.88 Å, 2 K at 2.71–2.96 Å
Volume 119.2 Å³ per formula unit, formation energy -13.00 eV per formula unit

KLiMoO4
Space group P6_3 (No. 173), 168 atoms in the conventional cell
Cell: a = 18.769 Å, c = 8.912 Å
K ×2 at 0.0000 0.0000 0.2286; neighbours 12 O at 2.90–3.41 Å
K ×2 at 0.3333 0.6667 0.2423; neighbours 6 O at 2.69–2.84 Å
K ×2 at 0.6667 0.3333 0.1642; neighbours 6 O at 2.63–2.76 Å
K ×6 at 0.6768 0.8303 0.1719; neighbours 6 O at 2.64–2.80 Å
K ×6 at 0.5044 0.5053 0.1973; neighbours 11 O at 2.83–3.46 Å
K ×6 at 0.8223 0.6616 0.2472; neighbours 6 O at 2.65–2.84 Å
Li ×6 at 0.8406 0.0125 0.3753; neighbours 4 O at 1.92–1.94 Å
Li ×6 at 0.6724 0.6622 0.5456; neighbours 4 O at 1.93 Å
Li ×6 at 0.3382 0.5086 0.5453; neighbours 4 O at 1.93–1.95 Å
Li ×6 at 0.6725 0.1620 0.5454; neighbours 4 O at 1.92–1.95 Å
Mo ×6 at 0.8337 0.8483 0.4928; neighbours 4 O at 1.76 Å
Mo ×6 at 0.6545 0.9886 0.4236; neighbours 4 O at 1.76 Å
Mo ×6 at 0.6555 0.4889 0.4378; neighbours 4 O at 1.76 Å
Mo ×6 at 0.5150 0.6690 0.4337; neighbours 4 O at 1.76 Å
O ×6 at 0.8139 0.8714 0.6744; neighbours 1 Mo at 1.76 Å, 1 Li at 1.94 Å, 2 K at 2.69–3.13 Å
O ×6 at 0.7798 0.7403 0.4655; neighbours 1 Mo at 1.77 Å, 1 Li at 1.94 Å, 2 K at 2.79 Å
O ×6 at 0.8026 0.8967 0.3589; neighbours 1 Mo at 1.77 Å, 1 Li at 1.92 Å, 2 K at 2.64–3.41 Å
O ×6 at 0.9402 0.8853 0.4773; neighbours 1 Mo at 1.76 Å, 1 Li at 1.93 Å, 2 K at 2.90–2.91 Å
O ×6 at 0.6170 0.0578 0.4380; neighbours 1 Mo at 1.76 Å, 1 Li at 1.95 Å, 2 K at 2.92 Å
O ×6 at 0.6065 0.9107 0.5604; neighbours 1 Mo at 1.77 Å, 1 Li at 1.93 Å, 2 K at 2.65–3.34 Å
O ×6 at 0.6309 0.9430 0.2445; neighbours 1 Mo at 1.76 Å, 1 Li at 1.93 Å, 2 K at 2.73–3.24 Å
O ×6 at 0.7627 0.0427 0.4492; neighbours 1 Mo at 1.77 Å, 1 Li at 1.93 Å, 2 K at 2.69–2.84 Å
O ×6 at 0.6052 0.4049 0.5620; neighbours 1 Mo at 1.77 Å, 1 Li at 1.92 Å, 2 K at 2.69–3.46 Å
O ×6 at 0.7624 0.5448 0.4754; neighbours 1 Mo at 1.77 Å, 1 Li at 1.93 Å, 2 K at 2.78 Å
O ×6 at 0.6144 0.5551 0.4522; neighbours 1 Mo at 1.76 Å, 1 Li at 1.93 Å, 2 K at 2.89–2.92 Å
O ×6 at 0.6404 0.4524 0.2516; neighbours 1 Mo at 1.76 Å, 1 Li at 1.95 Å, 2 K at 2.63–3.21 Å
O ×6 at 0.5988 0.7063 0.5595; neighbours 1 Mo at 1.77 Å, 1 Li at 1.94 Å, 1 K at 2.73 Å
O ×6 at 0.4477 0.5630 0.4610; neighbours 1 Mo at 1.76 Å, 1 Li at 1.93 Å, 2 K at 2.83–3.00 Å
O ×6 at 0.4605 0.7226 0.4598; neighbours 1 Mo at 1.77 Å, 1 Li at 1.95 Å, 2 K at 2.76–2.84 Å
O ×6 at 0.5529 0.6826 0.2483; neighbours 1 Mo at 1.77 Å, 1 Li at 1.95 Å, 2 K at 2.67–3.01 Å
Volume 113.3 Å³ per formula unit, formation energy -15.78 eV per formula unit

KLiSm2Mo4O16
Space group C2/c (No. 15), 96 atoms in the conventional cell
Cell: a = 5.240 Å, b = 12.683 Å, c = 19.313 Å, β = 92.76 °
K ×4 at 0.5000 0.0333 0.7500; neighbours 10 O at 2.68–3.11 Å
Li ×4 at 0.5000 0.3138 0.7500; neighbours 4 O at 2.01–2.05 Å
Sm ×8 at 0.4993 0.1470 0.5333; neighbours 8 O at 2.33–2.49 Å
Mo ×8 at 0.5127 0.4385 0.5936; neighbours 5 O at 1.73–2.55 Å
Mo ×8 at 0.0065 0.2449 0.6503; neighbours 4 O at 1.74–1.84 Å
O ×8 at 0.6556 0.3317 0.5445; neighbours 1 Mo at 1.83 Å, 2 Sm at 2.42–2.49 Å
O ×8 at 0.8650 0.3620 0.6746; neighbours 2 Mo at 1.74–2.55 Å, 1 K at 2.69 Å
O ×8 at 0.7568 0.4816 0.9618; neighbours 1 Mo at 1.81 Å, 2 Sm at 2.45 Å
O ×8 at 0.8298 0.2621 0.9312; neighbours 1 Mo at 1.84 Å, 2 Sm at 2.38–2.42 Å
O ×8 at 0.6161 0.4097 0.8280; neighbours 1 Mo at 1.73 Å, 1 Li at 2.01 Å, 1 K at 3.01 Å
O ×8 at 0.7238 0.4547 0.1039; neighbours 1 Mo at 1.75 Å, 1 Sm at 2.41 Å, 1 K at 3.11 Å
O ×8 at 0.7555 0.1516 0.6354; neighbours 1 Mo at 1.78 Å, 1 Sm at 2.33 Å, 1 K at 3.04 Å
O ×8 at 0.7690 0.2069 0.7854; neighbours 1 Mo at 1.74 Å, 1 Li at 2.05 Å, 1 K at 2.68 Å
Volume 320.5 Å³ per formula unit, formation energy -61.06 eV per formula unit

KLiY2Mo4O16
Space group C2/c (No. 15), 96 atoms in the conventional cell
Cell: a = 5.167 Å, b = 12.496 Å, c = 19.261 Å, β = 93.04 °
K ×4 at 0.5000 0.0326 0.7500; neighbours 10 O at 2.65–3.12 Å
Li ×4 at 0.5000 0.3147 0.7500; neighbours 4 O at 2.00–2.05 Å
Y ×8 at 0.4987 0.1473 0.5319; neighbours 8 O at 2.28–2.45 Å
Mo ×8 at 0.5137 0.4384 0.5928; neighbours 5 O at 1.73–2.50 Å
Mo ×8 at 0.0070 0.2443 0.6484; neighbours 4 O at 1.73–1.84 Å
O ×8 at 0.6611 0.3311 0.5429; neighbours 1 Mo at 1.84 Å, 2 Y at 2.35–2.45 Å
O ×8 at 0.8628 0.3629 0.6731; neighbours 2 Mo at 1.74–2.50 Å, 1 K at 2.66 Å
O ×8 at 0.7616 0.4814 0.9629; neighbours 1 Mo at 1.82 Å, 2 Y at 2.38–2.41 Å
O ×8 at 0.8221 0.2628 0.9324; neighbours 1 Mo at 1.84 Å, 2 Y at 2.33–2.36 Å
O ×8 at 0.6177 0.4112 0.8284; neighbours 1 Mo at 1.73 Å, 1 Li at 2.00 Å, 1 K at 2.97 Å
O ×8 at 0.7247 0.4522 0.1024; neighbours 1 Mo at 1.75 Å, 1 Y at 2.37 Å, 1 K at 3.12 Å
O ×8 at 0.7501 0.1510 0.6326; neighbours 1 Mo at 1.78 Å, 1 Y at 2.28 Å, 1 K at 3.05 Å
O ×8 at 0.7705 0.2057 0.7858; neighbours 1 Mo at 1.73 Å, 1 Li at 2.05 Å, 1 K at 2.65 Å
Volume 310.5 Å³ per formula unit, formation energy -61.70 eV per formula unit

KNa2Li3Zr2Si12O30
Space group P6/mcc (No. 192), 100 atoms in the conventional cell
Cell: a = 10.315 Å, c = 14.097 Å
K ×2 at 0.0000 0.0000 0.2500; neighbours 12 O at 3.06 Å
Na ×4 at 0.6667 0.3333 0.0000; neighbours 3 O at 2.49 Å
Li ×6 at 0.5000 0.5000 0.2500; neighbours 4 O at 1.92 Å
Zr ×4 at 0.6667 0.3333 0.2500; neighbours 6 O at 2.16 Å
Si ×24 at 0.7605 0.6536 0.3893; neighbours 4 O at 1.58–1.63 Å
O ×24 at 0.7893 0.7278 0.1301; neighbours 2 Si at 1.62 Å, 1 K at 3.06 Å
O ×12 at 0.7291 0.5998 0.5000; neighbours 2 Si at 1.63 Å, 1 Na at 2.49 Å
O ×24 at 0.6601 0.5121 0.3258; neighbours 1 Si at 1.58 Å, 1 Li at 1.92 Å, 1 Zr at 2.16 Å
Volume 649.5 Å³ per formula unit, formation energy -152.31 eV per formula unit